## Relaxed crystal structures (computed, machine-learned potential, ±0.05 eV/atom)

Ca3Al2O12
Space group Ia-3d (No. 230), 136 atoms in the conventional cell
Cell: a = 12.834 Å
Ca ×24 at 0.1250 0.0000 0.2500; neighbours 8 O at 2.44–2.47 Å
Al ×16 at 0.2500 0.7500 0.2500; neighbours 6 O at 1.83 Å
O ×96 at 0.6200 0.3081 0.7391; neighbours 1 Al at 1.83 Å, 2 Ca at 2.44–2.47 Å
Volume 264.2 Å³ per formula unit, formation energy -1.389 eV/atom

LiFeSiO4
Space group Cc (No. 9), 28 atoms in the conventional cell
Cell: a = 9.442 Å, b = 4.776 Å, c = 8.685 Å, β = 116.68 °
Li ×4 at 0.1391 0.4087 0.1321; neighbours 4 O at 1.90–2.13 Å
Fe ×4 at 0.3330 0.1388 0.4944; neighbours 4 O at 1.85–1.88 Å
Si ×4 at 0.4821 0.3998 0.2528; neighbours 4 O at 1.62 Å
O ×4 at 0.6423 0.5831 0.3010; neighbours 1 Si at 1.63 Å, 1 Fe at 1.85 Å, 1 Li at 2.13 Å
O ×4 at 0.3236 0.5895 0.1466; neighbours 1 Si at 1.63 Å, 1 Fe at 1.88 Å, 1 Li at 1.90 Å
O ×4 at 0.4720 0.1372 0.1303; neighbours 1 Si at 1.62 Å, 1 Fe at 1.86 Å, 1 Li at 1.91 Å
O ×4 at 0.4816 0.2849 0.4280; neighbours 1 Si at 1.62 Å, 1 Fe at 1.87 Å, 1 Li at 1.96 Å
Volume 87.5 Å³ per formula unit, formation energy -2.434 eV/atom

BaMg2Si2O7
Space group C2/c (No. 15), 96 atoms in the conventional cell
Cell: a = 7.197 Å, b = 12.623 Å, c = 13.701 Å, β = 90.17 °
Ba ×8 at 0.6985 0.5182 0.1204; neighbours 9 O at 2.71–3.33 Å
Mg ×4 at 0.0000 0.7693 0.2500; neighbours 4 O at 1.94–1.96 Å
Mg ×4 at 0.5000 0.7290 0.2500; neighbours 6 O at 2.00–2.57 Å
Mg ×8 at 0.5391 0.7347 0.5096; neighbours 5 O at 1.94–2.19 Å
Si ×8 at 0.2865 0.8729 0.3663; neighbours 4 O at 1.61–1.66 Å
Si ×8 at 0.8247 0.6038 0.3797; neighbours 4 O at 1.60–1.65 Å
O ×8 at 0.4229 0.7730 0.3863; neighbours 1 Si at 1.62 Å, 2 Mg at 1.94–2.03 Å, 1 Ba at 3.33 Å
O ×8 at 0.6700 0.6142 0.2963; neighbours 1 Si at 1.60 Å, 1 Mg at 2.00 Å, 2 Ba at 2.71–3.13 Å
O ×8 at 0.7525 0.6391 0.4866; neighbours 1 Si at 1.62 Å, 2 Mg at 1.98–2.19 Å, 1 Ba at 2.73 Å
O ×8 at 0.0059 0.6797 0.3653; neighbours 1 Si at 1.63 Å, 2 Mg at 1.94–2.05 Å, 1 Ba at 2.95 Å
O ×8 at 0.4114 0.9826 0.3798; neighbours 2 Si at 1.65 Å, 1 Ba at 2.84 Å
O ×8 at 0.2232 0.8581 0.2532; neighbours 1 Si at 1.62 Å, 2 Mg at 1.96–2.57 Å, 1 Ba at 2.72 Å
O ×8 at 0.1141 0.8853 0.4404; neighbours 1 Si at 1.61 Å, 1 Mg at 2.00 Å, 2 Ba at 2.82–2.93 Å
Volume 155.6 Å³ per formula unit, formation energy -3.296 eV/atom

Zn2NiNb2O8
Space group C2/c (No. 15), 52 atoms in the conventional cell
Cell: a = 18.783 Å, b = 5.850 Å, c = 5.172 Å, β = 90.23 °
Nb ×8 at 0.6132 0.3373 0.2573; neighbours 6 O at 1.82–2.23 Å
Zn ×8 at 0.7797 0.3439 0.2392; neighbours 4 O at 1.95–2.10 Å
Ni ×4 at 0.5000 0.8569 0.2500; neighbours 6 O at 2.06–2.08 Å
O ×8 at 0.5673 0.3826 0.9200; neighbours 2 Nb at 1.96–2.04 Å, 1 Ni at 2.08 Å
O ×8 at 0.5577 0.1220 0.4127; neighbours 1 Nb at 1.82 Å, 2 Ni at 2.06 Å
O ×8 at 0.6792 0.4012 0.5539; neighbours 1 Zn at 1.95 Å, 2 Nb at 2.00–2.23 Å
O ×8 at 0.6920 0.8561 0.6304; neighbours 3 Zn at 1.95–2.10 Å, 1 Nb at 1.98 Å
Volume 142.1 Å³ per formula unit, formation energy -2.307 eV/atom

Li4Ni3Cr2VP6O24
Space group P1 (No. 1), 40 atoms in the conventional cell
Cell: a = 8.099 Å, b = 8.282 Å, c = 8.481 Å, α = 61.39 °, β = 62.35 °, γ = 64.43 °
Li ×1 at 0.7325 0.1584 0.3670; neighbours 5 O at 1.91–2.20 Å
Li ×1 at 0.2764 0.8387 0.6282; neighbours 5 O at 2.00–2.21 Å
Li ×1 at 0.5738 0.2559 0.8853; neighbours 6 O at 1.97–2.46 Å
Li ×1 at 0.9828 0.5648 0.3085; neighbours 5 O at 1.96–2.40 Å
V ×1 at 0.8598 0.8475 0.8477; neighbours 6 O at 1.88–2.19 Å
Cr ×1 at 0.0087 0.0020 0.0010; neighbours 6 O at 1.97–2.19 Å
Cr ×1 at 0.4969 0.5066 0.4887; neighbours 6 O at 1.99–2.39 Å
Ni ×1 at 0.3690 0.3587 0.3438; neighbours 6 O at 1.99–2.09 Å
Ni ×1 at 0.1368 0.1567 0.1552; neighbours 6 O at 1.99–2.25 Å
Ni ×1 at 0.6358 0.6325 0.6630; neighbours 6 O at 1.98–2.33 Å
P ×1 at 0.0639 0.7474 0.4488; neighbours 4 O at 1.52–1.57 Å
P ×1 at 0.4475 0.0428 0.7460; neighbours 4 O at 1.51–1.55 Å
P ×1 at 0.7559 0.4322 0.0245; neighbours 4 O at 1.51–1.57 Å
P ×1 at 0.2317 0.5642 0.9781; neighbours 4 O at 1.50–1.60 Å
P ×1 at 0.5574 0.9663 0.2462; neighbours 4 O at 1.51–1.59 Å
P ×1 at 0.9313 0.2469 0.5477; neighbours 4 O at 1.50–1.58 Å
O ×1 at 0.4658 0.8828 0.6953; neighbours 1 P at 1.51 Å, 1 Ni at 2.00 Å, 1 Li at 2.07 Å
O ×1 at 0.6713 0.4259 0.9028; neighbours 1 P at 1.51 Å, 1 Li at 1.97 Å, 1 Ni at 1.98 Å
O ×1 at 0.8913 0.6838 0.4972; neighbours 1 P at 1.52 Å, 1 Li at 1.96 Å, 1 Ni at 1.98 Å
O ×1 at 0.0768 0.9047 0.2456; neighbours 1 P at 1.57 Å, 1 Ni at 2.04 Å, 1 Cr at 2.08 Å
O ×1 at 0.0472 0.8186 0.5935; neighbours 1 P at 1.53 Å, 1 V at 2.04 Å, 1 Li at 2.09 Å
O ×1 at 0.2525 0.5870 0.4354; neighbours 1 P at 1.53 Å, 1 Cr at 1.99 Å, 1 Ni at 2.06 Å
O ×1 at 0.2456 0.0827 0.8940; neighbours 1 P at 1.54 Å, 1 Cr at 1.97 Å, 1 Ni at 2.25 Å
O ×1 at 0.4673 0.2315 0.5760; neighbours 1 P at 1.55 Å, 1 Ni at 2.09 Å, 1 Cr at 2.12 Å, 1 Li at 2.12 Å
O ×1 at 0.1027 0.4327 0.0820; neighbours 1 P at 1.50 Å, 1 Ni at 1.99 Å, 1 Li at 2.28 Å
O ×1 at 0.6207 0.4372 0.2217; neighbours 1 P at 1.53 Å, 1 Li at 2.04 Å, 1 Ni at 2.05 Å, 1 Cr at 2.26 Å
O ×1 at 0.1029 0.7789 0.9103; neighbours 1 P at 1.60 Å, 1 Cr at 2.05 Å, 1 V at 2.05 Å, 1 Li at 2.07 Å
O ×1 at 0.4144 0.0717 0.1381; neighbours 1 P at 1.51 Å, 1 Ni at 2.00 Å, 1 Li at 2.14 Å
O ×1 at 0.6097 0.9946 0.8202; neighbours 1 P at 1.53 Å, 1 V at 1.92 Å, 1 Li at 2.35 Å
O ×1 at 0.9095 0.2337 0.0654; neighbours 1 P at 1.57 Å, 1 Cr at 1.97 Å, 1 Ni at 2.05 Å, 1 Li at 2.20 Å
O ×1 at 0.3831 0.5361 0.7917; neighbours 1 P at 1.54 Å, 1 Ni at 2.13 Å, 2 Li at 2.16–2.21 Å, 1 Cr at 2.39 Å
O ×1 at 0.8389 0.6031 0.9170; neighbours 1 P at 1.52 Å, 1 V at 1.88 Å
O ×1 at 0.5114 0.7819 0.4127; neighbours 1 P at 1.55 Å, 1 Li at 2.00 Å, 1 Cr at 2.09 Å, 1 Ni at 2.33 Å
O ×1 at 0.7680 0.9049 0.1073; neighbours 1 P at 1.59 Å, 1 Cr at 2.07 Å, 1 V at 2.19 Å
O ×1 at 0.7400 0.4117 0.5639; neighbours 1 P at 1.56 Å, 1 Ni at 2.06 Å, 1 Cr at 2.06 Å, 2 Li at 2.37–2.40 Å
O ×1 at 0.9347 0.1680 0.4183; neighbours 1 P at 1.51 Å, 1 Li at 1.92 Å, 1 Ni at 2.08 Å
O ×1 at 0.9186 0.1007 0.7562; neighbours 1 P at 1.58 Å, 1 V at 2.05 Å, 1 Cr at 2.19 Å, 1 Li at 2.46 Å
O ×1 at 0.1041 0.3187 0.4708; neighbours 1 P at 1.50 Å, 1 Li at 1.96 Å, 1 Ni at 2.00 Å
O ×1 at 0.3004 0.5623 0.1154; neighbours 1 P at 1.50 Å, 1 Ni at 1.99 Å, 1 Li at 2.32 Å
O ×1 at 0.5629 0.1023 0.3130; neighbours 1 P at 1.51 Å, 1 Li at 1.91 Å, 1 Ni at 2.08 Å
Volume 426.1 Å³ per formula unit, formation energy -2.309 eV/atom

Fe2C3N6
Space group R-3c (No. 167), 66 atoms in the conventional cell
Cell: a = 5.610 Å, c = 28.197 Å
Fe ×12 at 0.3333 0.6667 0.8317; neighbours 6 N at 2.06–2.11 Å
C ×18 at 0.6885 0.0000 0.7500; neighbours 2 N at 1.22 Å
N ×36 at 0.6665 0.9456 0.7923; neighbours 1 C at 1.22 Å, 2 Fe at 2.06–2.11 Å
Volume 128.1 Å³ per formula unit, formation energy 0.228 eV/atom